# AuGa2 polymorphs (computed, ±1.9 kJ/mol)

A) Fm-3m, 54.8 Å³ per formula unit, energy above the lowest 0.0 kJ/mol; a = 6.030 Å
   Ga (0.750, 0.750, 0.750): 4 Au at 2.61 Å, 6 Ga at 3.02 Å
   Au (0.000, 0.000, 0.500): 8 Ga at 2.61 Å
B) Fddd, 52.7 Å³ per formula unit, energy above the lowest 42.6 kJ/mol; a = 3.649 Å, b = 8.641 Å, c = 13.367 Å; origin choice 2
   Ga (0.375, 0.375, 0.213): 4 Ga at 2.55–2.97 Å, 4 Au at 2.62–2.84 Å
   Au (0.875, 0.375, 0.375): 8 Ga at 2.62–2.84 Å
C) Pnma, 51.9 Å³ per formula unit, energy above the lowest 30.0 kJ/mol; a = 7.009 Å, b = 3.620 Å, c = 8.180 Å
   Ga (0.373, 0.250, 0.935): 4 Au at 2.53–2.72 Å, 4 Ga at 2.76–2.97 Å
   Ga (0.949, 0.250, 0.149): 5 Au at 2.77–2.85 Å, 2 Ga at 2.97 Å
   Au (0.750, 0.250, 0.856): 9 Ga at 2.53–2.85 Å

---

# MgAu2Ga polymorphs (±7 meV/atom)

a) I4/mmm, 66.0 Å³ per formula unit, energy above the lowest 67 meV/atom; a = 4.542 Å, c = 6.398 Å
   Mg (0.000, 0.000, 0.000): 8 Au at 2.78 Å, 6 Ga at 3.20 Å
   Ga (0.500, 0.500, 0.000): 8 Au at 2.78 Å, 6 Mg at 3.20 Å
   Au (0.500, 0.000, 0.750): 4 Mg at 2.78 Å, 4 Ga at 2.78 Å, 6 Au at 3.20 Å

b) P6_3/mmc, 70.5 Å³ per formula unit, energy above the lowest 0 meV/atom; a = 4.355 Å, c = 8.583 Å
   Mg (0.333, 0.667, 0.750): 8 Au at 2.87–2.91 Å
   Ga (0.000, 0.000, 0.000): 6 Au at 2.63 Å
   Au (0.667, 0.333, 0.910): 3 Ga at 2.63 Å, 4 Au at 2.75–2.95 Å, 4 Mg at 2.87–2.91 Å

---

# Isostructural GAuGe, G = Tb, Dy, Ho, Tm and Lu, P6_3mc (No. 186) (±0.05 eV per atom)

| compound | a (Å) | c (Å) | volume per formula unit (Å³) | shortest distance from G (Å) | formation energy (eV per formula unit) |
| --- | --- | --- | --- | --- | --- |
| TbAuGe | 4.399 | 7.293 | 61.1 | 2.97 | -2.69 |
| DyAuGe | 4.390 | 7.253 | 60.5 | 2.95 | -2.70 |
| HoAuGe | 4.384 | 7.201 | 59.9 | 2.94 | -2.70 |
| TmAuGe | 4.373 | 7.138 | 59.1 | 2.92 | -2.62 |
| LuAuGe | 4.357 | 7.066 | 58.1 | 2.90 | -2.49 |

---

# Ca3Au7Ge4 polymorphs (±2 kcal/mol)

A) Imm2, 271.3 Å³ per formula unit, energy above the lowest 0.0 kcal/mol
   Ca: 10 Au at 3.03–3.74 Å, 6 Ge at 3.09–3.48 Å, 3 to 4 Ca at 4.01–4.36 Å
   Ge: 1 Ge at 2.58 Å, 4 to 5 Au at 2.51–2.80 Å, 4 to 5 Ca at 3.09–3.48 Å
   Au: 2 to 4 Ge at 2.51–2.80 Å, 2 to 6 Au at 2.77–2.93 Å, 4 to 5 Ca at 3.03–3.74 Å
B) Pnnm, 271.8 Å³ per formula unit, energy above the lowest 0.1 kcal/mol
   Ca: 10 Au at 3.06–3.76 Å, 6 Ge at 3.08–3.57 Å, 3 to 4 Ca at 4.01–4.36 Å
   Ge: 4 to 5 Au at 2.51–2.81 Å, 1 Ge at 2.62 Å, 4 to 5 Ca at 3.08–3.57 Å
   Au: 2 to 3 Ge at 2.51–2.81 Å, 2 to 6 Au at 2.78–2.92 Å, 4 to 5 Ca at 3.06–3.76 Å

---

# AuHO2 polymorphs (±7 meV/atom)

a) P-1, 45.6 Å³ per formula unit, relative energy 0 meV/atom
   H: 1 O at 1.05 Å
   Au: 4 O at 1.98 Å
   Au: 4 O at 1.97 Å
   O: 1 H at 1.05 Å, 2 Au at 1.98 Å
   O: 2 Au at 1.97 Å

b) Pmn2_1, 46.1 Å³ per formula unit, relative energy 17 meV/atom
   H: 1 O at 1.03 Å
   Au: 4 O at 1.98–2.01 Å
   O: 2 Au at 1.98 Å
   O: 1 H at 1.03 Å, 2 Au at 2.01 Å

c) Cm, 46.6 Å³ per formula unit, relative energy 29 meV/atom
   H: 1 O at 1.03 Å
   Au: 4 O at 1.98–2.01 Å
   O: 2 Au at 1.98 Å
   O: 1 H at 1.03 Å, 2 Au at 2.01 Å

---

# LiHfAu2 polymorphs

a) Cm, 72.4 Å³ per formula unit, energy above the lowest 233 meV/atom; a = 8.836 Å, b = 3.372 Å, c = 6.203 Å, β = 128.4 °
   Li (0.718, 0.500, 0.839): 6 Au at 2.54–2.83 Å, 3 Hf at 3.05 Å
   Hf (0.779, 0.000, 0.487): 6 Au at 2.74–2.79 Å, 3 Li at 3.05 Å, 2 Hf at 3.37 Å
   Au (0.462, 0.500, 0.257): 3 Li at 2.70–2.83 Å, 3 Hf at 2.74–2.79 Å, 5 Au at 2.92–3.37 Å
   Au (0.041, 0.500, 0.917): 3 Li at 2.54–2.58 Å, 3 Hf at 2.77 Å, 5 Au at 2.92–3.37 Å
b) Fm-3m, 68.0 Å³ per formula unit, energy above the lowest 0 meV/atom; a = 6.478 Å
   Li (0.000, 0.500, 0.000): 8 Au at 2.81 Å, 6 Hf at 3.24 Å
   Hf (0.000, 0.000, 0.000): 8 Au at 2.81 Å, 6 Li at 3.24 Å
   Au (0.750, 0.250, 0.750): 4 Hf at 2.81 Å, 4 Li at 2.81 Å, 6 Au at 3.24 Å

---

# Median bond lengths in relaxed crystals

| bond | neighbours | average length, median (Å) | average length, middle 80% (Å) | crystals | example |
| --- | --- | --- | --- | --- | --- |
| Au(I)–I | 6 | 2.94 | 2.92–2.95 | 10 | Cs2YAuI6 |

---

# A2XAuI6 (Fm-3m), formation energy in kcal/mol (±0.7 kcal/mol per atom)

A \ X,Al,In,Tl
K,-192,,-161
Rb,-204,-194,-174
Cs,,-211,-191